## Lu3TaO7 polymorphs (calculated, machine-learned potential, ±7 meV/atom)

a) C222_1, 138.7 Å³ per formula unit, relative energy 0 meV/atom
   Lu: 7 O at 2.16–2.38 Å
   Lu: 8 O at 2.28–2.94 Å
   Ta: 6 O at 1.91–2.02 Å
   O: 2 Ta at 1.97 Å, 2 Lu at 2.38 Å
   O: 4 Lu at 2.16–2.34 Å
   O: 1 Ta at 1.91 Å, 3 Lu at 2.20–2.94 Å
   O: 4 Lu at 2.24–2.28 Å
   O: 1 Ta at 2.02 Å, 3 Lu at 2.21–2.36 Å

b) Pnma, 138.3 Å³ per formula unit, relative energy 17 meV/atom
   Lu: 6 O at 2.26–2.33 Å
   Lu: 7 O at 2.19–2.52 Å
   Ta: 6 O at 1.91–2.02 Å
   O: 1 Ta at 2.02 Å, 3 Lu at 2.22–2.36 Å
   O: 1 Ta at 1.91 Å, 2 Lu at 2.20–2.34 Å
   O: 2 Ta at 1.92–1.97 Å, 2 Lu at 2.52 Å
   O: 4 Lu at 2.19–2.33 Å

c) Cmcm, 136.4 Å³ per formula unit, relative energy 29 meV/atom
   Lu: 7 O at 2.15–2.55 Å
   Lu: 8 O at 2.30–2.59 Å
   Ta: 6 O at 1.94–1.96 Å
   O: 4 Lu at 2.15–2.30 Å
   O: 1 Ta at 1.96 Å, 3 Lu at 2.23–2.59 Å
   O: 2 Ta at 1.94 Å, 2 Lu at 2.55 Å


## Lu3Th polymorphs (±0.6 kcal/mol)

A) P-6m2, 120.9 Å³ per formula unit, relative energy 0.5 kcal/mol; a = 3.521 Å, c = 11.263 Å
   Lu (0.000, 0.000, 0.000): 12 Lu at 3.42–3.52 Å
   Lu (0.333, 0.667, 0.756): 9 Lu at 3.42–3.52 Å, 3 Th at 3.53 Å
   Th (0.000, 0.000, 0.500): 6 Th at 3.52 Å, 6 Lu at 3.53 Å
B) P6_3/mmc, 121.3 Å³ per formula unit, relative energy 0.0 kcal/mol; a = 7.060 Å, c = 5.622 Å
   Lu (0.332, 0.166, 0.750): 8 Lu at 3.47–3.54 Å, 4 Th at 3.48–3.53 Å
   Th (0.667, 0.333, 0.250): 12 Lu at 3.48–3.53 Å, 6 Th at 4.95 Å
C) I4/mmm, 120.1 Å³ per formula unit, relative energy 1.4 kcal/mol; a = 4.959 Å, c = 9.771 Å
   Lu (0.000, 0.500, 0.250): 8 Lu at 3.48–3.51 Å, 4 Th at 3.48 Å
   Lu (0.000, 0.000, 0.500): 8 Lu at 3.48 Å, 6 Th at 3.51–4.89 Å
   Th (0.000, 0.000, 0.000): 14 Lu at 3.48–4.89 Å, 4 Th at 4.96 Å